Relaxed crystal structure (computed, ±0.03 eV per atom)

### Ba2MgCuO3
Space group Pmm2 (No. 25), 7 atoms in the conventional cell
Cell: a = 3.610 Å, b = 3.880 Å, c = 8.934 Å
Ba ×1; neighbours 7 O at 2.72–3.62 Å
Ba ×1; neighbours 5 O at 2.51–2.69 Å
Mg ×1; neighbours 3 O at 1.94–2.04 Å
Cu ×1; neighbours 2 O at 1.94 Å
O ×1; neighbours 2 Cu at 1.94 Å, 2 Mg at 2.04 Å, 2 Ba at 3.02 Å
O ×1; neighbours 1 Mg at 1.94 Å, 5 Ba at 2.69–3.62 Å
O ×1; neighbours 5 Ba at 2.51–2.72 Å
Volume 125.2 Å³ per formula unit, formation energy -14.88 eV per formula unit

Relaxed crystal structures (±0.03 eV/atom)

### Ba2MgCu3SmO7
Space group Cm (No. 8), 28 atoms in the conventional cell
Cell: a = 29.302 Å, b = 3.878 Å, c = 3.614 Å, β = 96.63 °
Ba ×2; neighbours 8 O at 2.67–3.36 Å
Ba ×2; neighbours 7 O at 2.75–3.62 Å
Sm ×2; neighbours 10 O at 2.22–3.26 Å
Mg ×2; neighbours 5 O at 1.90–2.24 Å
Cu ×2; neighbours 4 O at 1.85–1.98 Å
Cu ×2; neighbours 5 O at 1.89–2.28 Å
Cu ×2; neighbours 2 O at 1.81 Å
O ×2; neighbours 1 Cu at 1.85 Å, 4 Ba at 2.67–2.72 Å
O ×2; neighbours 1 Mg at 1.90 Å, 4 Ba at 2.75 Å
O ×2; neighbours 2 Cu at 1.94–2.28 Å, 4 Sm at 2.22–3.20 Å
O ×2; neighbours 2 Cu at 1.89–1.92 Å, 2 Mg at 2.02 Å, 2 Sm at 3.26 Å, 1 Ba at 3.62 Å
O ×2; neighbours 2 Cu at 1.98 Å, 2 Sm at 2.27–2.62 Å, 2 Ba at 3.10–3.36 Å
O ×2; neighbours 2 Cu at 1.94 Å, 2 Mg at 2.21–2.24 Å, 2 Sm at 2.57–2.65 Å
O ×2; neighbours 2 Cu at 1.81 Å, 4 Ba at 2.90–2.98 Å
Volume 203.9 Å³ per formula unit, formation energy -2.142 eV/atom

### Ba2MgCu3SmO7
Space group Cm (No. 8), 28 atoms in the conventional cell
Cell: a = 28.274 Å, b = 3.928 Å, c = 3.655 Å, β = 97.14 °
Ba ×2; neighbours 10 O at 2.68–3.52 Å
Ba ×2; neighbours 4 O at 2.52–2.57 Å
Sm ×2; neighbours 8 O at 2.17–3.29 Å
Mg ×2; neighbours 5 O at 2.08–2.57 Å
Cu ×2; neighbours 5 O at 1.98–2.04 Å
Cu ×2; neighbours 4 O at 1.90–2.06 Å
Cu ×2; neighbours 3 O at 2.00–2.07 Å
O ×2; neighbours 2 Cu at 2.03–2.07 Å, 4 Ba at 2.68 Å
O ×2; neighbours 2 Mg at 2.09 Å, 2 Ba at 2.52 Å
O ×2; neighbours 2 Cu at 1.98 Å, 2 Sm at 2.41 Å, 2 Ba at 2.92 Å
O ×2; neighbours 2 Cu at 2.06 Å, 2 Sm at 2.38 Å, 1 Mg at 2.57 Å
O ×2; neighbours 2 Cu at 2.04 Å, 2 Sm at 2.17 Å, 2 Ba at 3.52 Å
O ×2; neighbours 2 Cu at 1.90 Å, 2 Mg at 2.08 Å, 2 Sm at 3.29 Å
O ×2; neighbours 2 Cu at 2.00 Å, 4 Ba at 2.56–3.04 Å
Volume 201.4 Å³ per formula unit, formation energy -2.118 eV/atom